Polymorphs of Ba2MgCuP2O8 (computed, ±7 meV/atom)

A) P1, 235.3 Å³ per formula unit, energy above the lowest 3 meV/atom; a = 5.193 Å, b = 6.348 Å, c = 7.748 Å, α = 84.7 °, β = 84.9 °, γ = 67.9 °
   Ba: 7 O at 2.56–2.96 Å
   Mg: 3 O at 1.91–1.99 Å
   Cu: 3 O at 2.00–2.31 Å
   P: 4 O at 1.52–1.57 Å
   O: 1 P at 1.52–1.57 Å, 0 to 1 Mg at 1.91–1.99 Å, 1 to 2 Ba at 2.56–2.96 Å, 0 to 1 Cu at 2.00–2.31 Å

B) P1, 246.5 Å³ per formula unit, energy above the lowest 0 meV/atom; a = 5.175 Å, b = 6.808 Å, c = 7.571 Å, α = 67.6 °, β = 88.1 °, γ = 88.0 °
   Ba: 8 O at 2.67–3.36 Å
   Mg: 4 O at 1.89–2.07 Å
   Cu: 3 O at 2.07–2.17 Å
   P: 4 O at 1.52–1.56 Å
   O: 1 P at 1.52–1.56 Å, 0 to 1 Cu at 2.07–2.17 Å, 1 to 3 Ba at 2.67–3.36 Å, 0 to 1 Mg at 1.89–2.07 Å

Polymorphs of Ba2MgDyNbO6

1) R3m, 174.4 Å³ per formula unit, energy above the lowest 35 meV/atom; a = 5.840 Å, c = 17.710 Å
   Ba: 9 O at 2.52–3.01 Å
   Dy: 6 O at 2.32–2.54 Å
   Mg: 3 O at 1.95 Å
   Nb: 6 O at 1.93–2.22 Å
   O: 0 to 1 Mg at 1.95 Å, 1 Nb at 1.93–2.22 Å, 3 Ba at 2.52–3.01 Å, 1 Dy at 2.32–2.54 Å
2) P1, 168.8 Å³ per formula unit, energy above the lowest 0 meV/atom; a = 5.893 Å, b = 5.899 Å, c = 6.056 Å, α = 68.3 °, β = 87.9 °, γ = 61.2 °
   Ba: 9 to 10 O at 2.51–3.38 Å
   Dy: 5 O at 2.09–2.63 Å
   Mg: 4 O at 1.94–1.97 Å
   Nb: 6 O at 2.00–2.33 Å
   O: 0 to 1 Mg at 1.94–1.97 Å, 0 to 1 Dy at 2.09–2.63 Å, 1 Nb at 2.00–2.33 Å, 2 to 4 Ba at 2.51–3.38 Å
3) Immm, 167.5 Å³ per formula unit, energy above the lowest 68 meV/atom; a = 5.920 Å, b = 6.165 Å, c = 9.178 Å
   Ba: 12 O at 2.87–3.48 Å
   Dy: 6 O at 2.18–2.42 Å
   Mg: 4 O at 1.99 Å
   Nb: 6 O at 2.10–2.17 Å
   O: 0 to 1 Mg at 1.99 Å, 1 Nb at 2.10–2.17 Å, 1 Dy at 2.18–2.42 Å, 4 Ba at 2.87–3.48 Å

Polymorphs of Ba2MgErRuO6 (±1.7 kcal/mol)

A) P1, 156.4 Å³ per formula unit, relative energy 0.0 kcal/mol; a = 5.727 Å, b = 5.735 Å, c = 6.371 Å, α = 64.0 °, β = 63.4 °, γ = 60.5 °
   Ba: 9 O at 2.64–3.15 Å
   Er: 6 O at 2.19–2.25 Å
   Mg: 6 O at 2.12–2.21 Å
   Ru: 6 O at 2.03–2.15 Å
   O: 1 Ru at 2.03–2.15 Å, 1 Mg at 2.12–2.21 Å, 1 Er at 2.19–2.25 Å, 3 Ba at 2.64–3.15 Å
B) Immm, 158.4 Å³ per formula unit, relative energy 60.4 kcal/mol; a = 5.827 Å, b = 5.996 Å, c = 9.069 Å
   Ba: 12 O at 2.80–3.43 Å
   Er: 6 O at 2.14–2.38 Å
   Mg: 4 O at 1.98 Å
   Ru: 6 O at 2.04–2.16 Å
   O: 1 Ru at 2.04–2.16 Å, 1 Er at 2.14–2.38 Å, 4 Ba at 2.80–3.43 Å, 0 to 1 Mg at 1.98 Å